Crystal structures of CaTbEuVO6 (calculated, ±1.5 kcal/mol)

a) P1, 129.5 Å³ per formula unit, relative energy 0.0 kcal/mol; a = 7.994 Å, b = 8.014 Å, c = 8.087 Å, α = 89.9 °, β = 89.6 °, γ = 89.5 °
   Ca: 6 to 9 O at 2.29–3.14 Å
   Tb: 6 O at 2.15–2.51 Å
   Eu: 8 to 9 O at 2.22–3.21 Å
   V: 6 O at 1.75–2.13 Å
   O: 1 V at 1.75–2.13 Å, 1 Tb at 2.15–2.51 Å, 0 to 3 Ca at 2.29–3.14 Å, 1 to 3 Eu at 2.22–3.21 Å
b) F-43m, 131.2 Å³ per formula unit, relative energy 34.8 kcal/mol; a = 8.067 Å
   Ca: 12 O at 2.86 Å
   Tb: 6 O at 2.17 Å
   Eu: 12 O at 2.86 Å
   V: 6 O at 1.87 Å
   O: 1 V at 1.87 Å, 1 Tb at 2.17 Å, 2 Eu at 2.86 Å, 2 Ca at 2.86 Å


Crystal structures of CaTe (±1.3 kJ/mol)

1) P6_3/mmc, 63.9 Å³ per formula unit, energy above the lowest 8.0 kJ/mol
   Ca: 6 Te at 3.17 Å, 2 Ca at 3.79 Å
   Te: 6 Ca at 3.17 Å
2) Fm-3m, 63.3 Å³ per formula unit, energy above the lowest 0.0 kJ/mol
   Ca: 6 Te at 3.16 Å
   Te: 6 Ca at 3.16 Å
3) Pm-3m, 58.7 Å³ per formula unit, energy above the lowest 66.4 kJ/mol
   Ca: 8 Te at 3.37 Å, 6 Ca at 3.89 Å
   Te: 8 Ca at 3.37 Å


Crystal structures of CaTeO3 (±0.8 kcal/mol)

a) P-1, 83.0 Å³ per formula unit, energy above the lowest 2.1 kcal/mol; a = 10.207 Å, b = 11.294 Å, c = 13.836 Å, α = 79.0 °, β = 86.4 °, γ = 72.7 °
   Ca: 6 to 8 O at 2.26–2.79 Å
   Te: 3 O at 1.84–1.89 Å
   O: 1 Te at 1.84–1.89 Å, 1 to 3 Ca at 2.26–2.79 Å

b) P2_1/c, 83.6 Å³ per formula unit, energy above the lowest 2.2 kcal/mol; a = 8.386 Å, b = 5.675 Å, c = 22.560 Å, β = 110.9 °
   Ca: 7 to 8 O at 2.21–3.04 Å
   Te: 3 O at 1.84–1.87 Å
   O: 1 Te at 1.84–1.87 Å, 1 to 3 Ca at 2.21–3.04 Å

c) P1, 83.3 Å³ per formula unit, energy above the lowest 2.0 kcal/mol; a = 10.206 Å, b = 11.254 Å, c = 13.932 Å, α = 78.5 °, β = 85.8 °, γ = 72.9 °
   Ca: 6 to 8 O at 2.25–2.98 Å
   Te: 3 O at 1.84–1.89 Å
   O: 1 Te at 1.84–1.89 Å, 1 to 3 Ca at 2.25–2.98 Å

d) P4_3, 80.2 Å³ per formula unit, energy above the lowest 0.0 kcal/mol; a = 12.062 Å, c = 11.029 Å
   Ca: 6 to 8 O at 2.25–3.08 Å
   Te: 3 O at 1.84–1.89 Å
   O: 1 Te at 1.84–1.89 Å, 1 to 3 Ca at 2.25–3.08 Å

e) P-1, 81.1 Å³ per formula unit, energy above the lowest 1.9 kcal/mol; a = 10.369 Å, b = 11.190 Å, c = 13.640 Å, α = 76.9 °, β = 86.4 °, γ = 71.3 °
   Ca: 6 to 8 O at 2.27–2.89 Å
   Te: 3 to 4 O at 1.84–2.43 Å
   O: 1 to 2 Te at 1.84–2.43 Å, 0 to 3 Ca at 2.27–2.89 Å

f) Pca2_1, 85.2 Å³ per formula unit, energy above the lowest 5.1 kcal/mol; a = 8.052 Å, b = 6.473 Å, c = 13.076 Å
   Ca: 7 O at 2.29–3.14 Å
   Te: 3 O at 1.85–1.89 Å
   O: 1 Te at 1.85–1.89 Å, 2 to 3 Ca at 2.29–3.14 Å